# Relaxed crystal structure (computed, ±0.03 eV per atom)

MgMnF5
Space group P2_1/c (No. 14), 28 atoms in the conventional cell
Cell: a = 4.974 Å, b = 9.354 Å, c = 7.655 Å, β = 110.13 °
Mg ×4 at 0.9758 0.0134 0.7809; neighbours 6 F at 1.95–2.08 Å
Mn ×4 at 0.3884 0.7601 0.6275; neighbours 6 F at 1.80–2.14 Å
F ×4 at 0.0889 0.8824 0.6211; neighbours 1 Mn at 1.87 Å, 1 Mg at 1.95 Å
F ×4 at 0.1379 0.6112 0.5107; neighbours 1 Mn at 1.88 Å, 2 Mg at 2.03–2.08 Å
F ×4 at 0.3663 0.3981 0.7521; neighbours 1 Mn at 1.80 Å, 1 Mg at 1.96 Å
F ×4 at 0.3084 0.1391 0.8480; neighbours 1 Mn at 1.84 Å, 1 Mg at 1.95 Å
F ×4 at 0.3087 0.6627 0.8579; neighbours 1 Mg at 2.01 Å, 2 Mn at 2.09–2.14 Å
Volume 83.6 Å³ per formula unit, formation energy -22.33 eV per formula unit